Crystal structures of TbAu (calculated, ±0.3 kcal/mol)

1) Cmcm, 46.7 Å³ per formula unit, relative energy 0.0 kcal/mol; a = 3.714 Å, b = 10.947 Å, c = 4.598 Å
   Tb (0.500, 0.640, 0.250): 7 Au at 3.00–3.09 Å, 10 Tb at 3.71–4.60 Å
   Au (0.500, 0.915, 0.250): 2 Au at 2.96 Å, 7 Tb at 3.00–3.09 Å

2) Pm-3m, 45.2 Å³ per formula unit, relative energy 1.3 kcal/mol; a = 3.562 Å
   Tb (0.500, 0.500, 0.500): 8 Au at 3.08 Å, 6 Tb at 3.56 Å
   Au (0.000, 0.000, 0.000): 8 Tb at 3.08 Å


Crystal structures of TbB2C2 (±3 kJ/mol)

1) P4/mbm, 50.7 Å³ per formula unit, relative energy 0.0 kJ/mol; a = 5.335 Å, c = 3.562 Å
   Tb (0.000, 0.000, 0.000): 8 C at 2.68 Å, 8 B at 2.73 Å, 6 Tb at 3.56–3.77 Å
   B (0.137, 0.637, 0.500): 3 C at 1.52–1.60 Å, 4 Tb at 2.73 Å
   C (0.162, 0.338, 0.500): 3 B at 1.52–1.60 Å, 4 Tb at 2.68 Å
2) P4_2/mmc, 51.4 Å³ per formula unit, relative energy 79.9 kJ/mol; a = 3.787 Å, c = 7.169 Å
   Tb (0.000, 0.000, 0.750): 8 C at 2.70 Å, 8 B at 2.73 Å, 6 Tb at 3.58–3.79 Å
   B (0.215, 0.500, 0.000): 2 C at 1.60 Å, 1 B at 1.63 Å, 4 Tb at 2.73 Å
   C (0.500, 0.187, 0.000): 1 C at 1.42 Å, 2 B at 1.60 Å, 4 Tb at 2.70 Å


Crystal structures of TbB3O6 (±7 meV/atom)

1) Pnma, 89.8 Å³ per formula unit, energy above the lowest 0 meV/atom; a = 15.910 Å, b = 7.385 Å, c = 12.230 Å
   Tb: 8 to 11 O at 2.27–3.20 Å
   B: 4 O at 1.43–1.52 Å
   O: 1 to 3 B at 1.43–1.52 Å, 0 to 3 Tb at 2.27–3.20 Å
2) Pbcn, 97.3 Å³ per formula unit, energy above the lowest 36 meV/atom; a = 8.203 Å, b = 6.109 Å, c = 7.765 Å
   Tb: 8 O at 2.34–2.43 Å
   B: 3 to 4 O at 1.33–1.46 Å
   O: 1 to 2 B at 1.33–1.46 Å, 1 to 2 Tb at 2.34–2.43 Å
3) Ibam, 98.4 Å³ per formula unit, energy above the lowest 38 meV/atom; a = 6.094 Å, b = 8.289 Å, c = 7.789 Å
   Tb: 8 O at 2.38–2.40 Å
   B: 3 to 4 O at 1.33–1.46 Å
   O: 1 to 2 B at 1.33–1.46 Å, 1 to 2 Tb at 2.38–2.40 Å